Crystal structures of PrCl3O6 (calculated, from a machine-learned potential, ±6 kJ/mol)

1) P2/c, 153.0 Å³ per formula unit, energy above the lowest 47.2 kJ/mol; a = 6.824 Å, b = 5.706 Å, c = 8.402 Å, β = 110.7 °
   Pr: 8 O at 2.35–2.56 Å, 8 Cl at 3.46–3.75 Å
   Cl: 2 O at 1.55–1.60 Å, 2 to 3 Pr at 3.46–3.75 Å
   O: 1 Cl at 1.55–1.60 Å, 1 to 2 Pr at 2.35–2.56 Å

2) P-1, 211.6 Å³ per formula unit, energy above the lowest 0.0 kJ/mol; a = 3.949 Å, b = 6.805 Å, c = 16.098 Å, α = 101.9 °, β = 90.1 °, γ = 90.0 °
   Pr: 6 O at 2.35–2.38 Å, 4 Cl at 3.06–3.58 Å
   Cl: 1 to 2 O at 1.56–1.67 Å, 1 to 2 Pr at 3.06–3.58 Å
   O: 0 to 1 Cl at 1.56–1.67 Å, 0 to 2 Pr at 2.35–2.38 Å, 0 to 1 O at 1.21 Å

3) P-1, 181.0 Å³ per formula unit, energy above the lowest 7.5 kJ/mol; a = 6.506 Å, b = 7.066 Å, c = 8.430 Å, α = 91.5 °, β = 93.9 °, γ = 110.3 °
   Pr: 8 O at 2.35–3.33 Å, 4 Cl at 3.15–3.80 Å
   Cl: 1 to 2 O at 1.55–1.67 Å, 1 to 2 Pr at 3.15–3.80 Å
   O: 0 to 1 Cl at 1.55–1.67 Å, 1 to 2 Pr at 2.35–3.33 Å, 0 to 1 O at 1.21 Å

---

Crystal structures of PrH10NCl2O8 (±3 kcal/mol)

a) P2/c, 240.3 Å³ per formula unit, relative energy 0.0 kcal/mol; a = 12.192 Å, b = 6.310 Å, c = 12.499 Å, β = 91.4 °
   Pr: 6 to 8 O at 2.44–2.73 Å, 2 Cl at 2.83–2.88 Å
   H: 1 O at 0.97 Å
   N: 3 O at 1.23–1.26 Å
   Cl: 1 Pr at 2.83–2.88 Å
   O: 0 to 1 N at 1.23–1.26 Å, 0 to 1 Pr at 2.44–2.73 Å, 0 to 2 H at 0.97 Å

b) P2/c, 248.3 Å³ per formula unit, relative energy 1.3 kcal/mol; a = 12.130 Å, b = 6.542 Å, c = 12.556 Å, β = 94.6 °
   Pr: 6 to 8 O at 2.46–2.79 Å, 2 Cl at 2.83–2.86 Å
   H: 1 O at 0.97 Å
   N: 3 O at 1.24–1.26 Å
   Cl: 1 Pr at 2.83–2.86 Å
   O: 0 to 2 H at 0.97 Å, 0 to 1 Pr at 2.46–2.79 Å, 0 to 1 N at 1.24–1.26 Å

---

Mixtures of solids and their lowest-energy products at 0 K

PrCl3 + AsCl5: no products of lower energy found
TlBr3 + Pr → Tl + PrBr3   -6.69 ± 0.1 eV

---

PrCl3 + OsCl4: no products of lower energy found
AsCl3 + AlCl3: no products of lower energy found
XeF4 + Ru ⟶ Xe + RuF4   -5.51 ± 0.12 eV
CCl3 + V ⟶ C + VCl3   -4.97 ± 0.1 eV

---

PrCl3 + DyCl3: no products of lower energy found

GaF3 + Sn: no products of lower energy found

3 NiO + 2 Lu ⟶ 3 Ni + Lu2O3
Formation energies (eV): NiO -2.46; Lu 0.00; Ni 0.00; Lu2O3 -19.87.
ΔE = 3×(0.00) + 1×(-19.87) − 3×(-2.46) − 2×(0.00) = -12.49 ± 0.16 eV

---

PrCl3 + Au: no products of lower energy found

4 BBr3 + 3 Pa → 4 B + 3 PaBr4
Formation energies (eV): BBr3 -2.419; Pa 0.000; B 0.000; PaBr4 -8.483.
ΔE = 4×(0.000) + 3×(-8.483) − 4×(-2.419) − 3×(0.000) ≈ -15.77 ± 0.4 eV

---

Crystal structures of NaPr2Cl6 (±6 kJ/mol)

1) P-3, 211.2 Å³ per formula unit, relative energy 0.0 kJ/mol; a = 7.503 Å, c = 4.332 Å
   Na (0.000, 0.000, 0.500): 6 Cl at 2.83 Å
   Pr (0.667, 0.333, 0.749): 9 Cl at 2.95 Å
   Cl (0.084, 0.701, 0.750): 1 Na at 2.83 Å, 3 Pr at 2.95 Å
2) P2_1/c, 211.3 Å³ per formula unit, relative energy 0.0 kJ/mol; a = 7.504 Å, b = 4.331 Å, c = 15.009 Å, β = 120.0 °
   Na (0.000, 0.000, 0.000): 6 Cl at 2.83 Å
   Pr (0.667, 0.751, 0.167): 9 Cl at 2.95 Å
   Cl (0.384, 0.250, 0.042): 1 Na at 2.84 Å, 3 Pr at 2.95 Å
   Cl (0.701, 0.251, 0.308): 1 Na at 2.83 Å, 3 Pr at 2.95 Å
   Cl (0.084, 0.750, 0.350): 1 Na at 2.83 Å, 3 Pr at 2.95 Å

---

Mixtures of solids and their lowest-energy products at 0 K

PrCl3 + MoCl6: no products of lower energy found
PrF3 + HfF4: no products of lower energy found
5 WCl6 + 6 Ta ⟶ 5 W + 6 TaCl5   -519 ± 18 kcal/mol
3 ZrSe2 + 4 Pm ⟶ 4 PmSe + Zr2Se + ZrSe   -237 ± 11 kcal/mol

---

G2PrCl5 in Pnma (No. 62): G = K, Rb and Cs (±3 kJ/mol per atom)

K2PrCl5: a 12.562 Å; b 8.678 Å; c 7.891 Å; volume per formula unit 215.1 Å³; energy of formation -1947 kJ/mol. Rb2PrCl5: a 12.931 Å; b 8.865 Å; c 8.083 Å; volume per formula unit 231.6 Å³; energy of formation -1956 kJ/mol. Cs2PrCl5: a 13.521 Å; b 9.064 Å; c 8.400 Å; volume per formula unit 257.4 Å³; energy of formation -1972 kJ/mol.

---

Relaxed crystal structures (±5 kJ/mol per atom)

### PrCo2Si2
Space group I4/mmm (No. 139), 10 atoms in the conventional cell
Cell: a = 3.939 Å, c = 9.944 Å
Pr ×2 at 0.0000 0.0000 0.0000; neighbours 10 Si at 3.08–3.67 Å, 8 Co at 3.17 Å, 4 Pr at 3.94 Å
Co ×4 at 0.5000 0.0000 0.7500; neighbours 4 Si at 2.30 Å, 4 Co at 2.79 Å, 4 Pr at 3.17 Å
Si ×4 at 0.0000 0.0000 0.6311; neighbours 4 Co at 2.30 Å, 1 Si at 2.61 Å, 5 Pr at 3.08–3.67 Å
Volume 77.1 Å³ per formula unit, formation energy -372 kJ/mol
Same arrangement of atoms: SmNi2Ge2, SmCo2P2, TbCu2Ge2, ErNi2Ge2

### Mg2TbCu
Space group Fm-3m (No. 225), 16 atoms in the conventional cell
Cell: a = 6.885 Å
Tb ×4 at 0.0000 0.0000 0.5000; neighbours 8 Mg at 2.98 Å, 6 Cu at 3.44 Å
Mg ×8 at 0.7500 0.2500 0.2500; neighbours 4 Cu at 2.98 Å, 4 Tb at 2.98 Å, 6 Mg at 3.44 Å
Cu ×4 at 0.0000 0.0000 0.0000; neighbours 8 Mg at 2.98 Å, 6 Tb at 3.44 Å
Volume 81.6 Å³ per formula unit, formation energy 23 kJ/mol
Same arrangement of atoms: Ru2GaSn, Sc2RhNi, ScPd2Cd, LiSc2Pt

### CaPrW2O6
Space group Pmn2_1 (No. 31), 20 atoms in the conventional cell
Cell: a = 7.825 Å, b = 5.736 Å, c = 5.421 Å
Ca ×2 at 0.0000 0.3130 0.5170; neighbours 8 O at 2.32–2.73 Å
Pr ×2 at 0.0000 0.8118 0.9857; neighbours 9 O at 2.37–3.16 Å
W ×4 at 0.2494 0.2499 0.9999; neighbours 6 O at 2.03–2.05 Å
O ×2 at 0.5000 0.2829 0.9104; neighbours 2 W at 2.03 Å, 2 Pr at 2.37–3.16 Å, 1 Ca at 2.39 Å
O ×4 at 0.2026 0.5447 0.8010; neighbours 2 W at 2.04 Å, 1 Pr at 2.42 Å, 2 Ca at 2.58–2.73 Å
O ×4 at 0.7968 0.0497 0.6933; neighbours 2 W at 2.05 Å, 1 Ca at 2.39 Å, 2 Pr at 2.63–2.70 Å
O ×2 at 0.5000 0.7752 0.5984; neighbours 2 W at 2.03 Å, 1 Ca at 2.32 Å, 1 Pr at 2.45 Å
Volume 121.6 Å³ per formula unit, formation energy -2433 kJ/mol